## Crystal structures of U2Mo2C3 (computed, machine-learned potential, ±7 meV/atom)

1) C2/m, 97.9 Å³ per formula unit, energy above the lowest 70 meV/atom; a = 11.503 Å, b = 3.171 Å, c = 5.610 Å, β = 106.8 °
   U (0.106, 0.500, 0.826): 5 C at 2.40–2.46 Å, 8 U at 3.17–4.76 Å, 7 Mo at 3.19–3.34 Å
   Mo (0.345, 0.500, 0.630): 4 C at 2.11–2.16 Å, 4 Mo at 2.76–3.17 Å, 7 U at 3.19–3.34 Å
   C (0.000, 0.000, 0.500): 2 Mo at 2.11 Å, 4 U at 2.46 Å
   C (0.256, 0.000, 0.760): 3 Mo at 2.13–2.16 Å, 3 U at 2.40–2.44 Å
2) C2/m, 98.1 Å³ per formula unit, energy above the lowest 0 meV/atom; a = 11.750 Å, b = 3.206 Å, c = 5.604 Å, β = 111.6 °
   U (0.895, 0.500, 0.684): 5 C at 2.39–2.47 Å, 7 Mo at 3.20–3.35 Å, 8 U at 3.21–4.74 Å
   Mo (0.655, 0.500, 0.839): 4 C at 2.09–2.17 Å, 4 Mo at 2.81–3.21 Å, 7 U at 3.20–3.35 Å
   C (0.749, 0.500, 0.253): 3 Mo at 2.13–2.17 Å, 3 U at 2.39–2.45 Å
   C (0.500, 0.500, 0.500): 2 Mo at 2.09 Å, 4 U at 2.47 Å


## Crystal structures of Li2UMo2O10 (±2 kcal/mol)

a) P-1, 223.9 Å³ per formula unit, energy above the lowest 0.0 kcal/mol
   Li: 5 O at 1.98–2.20 Å
   U: 6 O at 1.80–2.27 Å
   Mo: 4 O at 1.74–1.79 Å
   O: 1 Mo at 1.75 Å, 2 Li at 1.98–2.20 Å
   O: 1 Mo at 1.79 Å, 1 U at 2.27 Å
   O: 1 U at 1.80 Å, 1 Li at 2.02 Å
   O: 1 Mo at 1.78 Å, 1 U at 2.25 Å
   O: 1 Mo at 1.74 Å, 2 Li at 2.01–2.10 Å
b) P-1, 239.2 Å³ per formula unit, energy above the lowest 9.5 kcal/mol
   Li: 4 O at 1.90–2.01 Å
   U: 6 O at 1.84–2.22 Å
   Mo: 5 O at 1.72–2.58 Å
   O: 2 Mo at 1.76–2.58 Å, 1 Li at 1.90 Å
   O: 1 Mo at 1.72 Å, 1 Li at 1.92 Å
   O: 1 U at 1.84 Å, 2 Li at 1.99–2.01 Å
   O: 1 Mo at 1.81 Å, 1 U at 2.22 Å
   O: 1 Mo at 1.81 Å, 1 U at 2.21 Å


## Crystal structures of UMo (±7 meV/atom)

1) P2_1/c, 36.5 Å³ per formula unit, relative energy 123 meV/atom
   U: 9 Mo at 2.59–4.30 Å, 10 U at 2.62–4.88 Å
   Mo: 9 U at 2.59–4.30 Å, 6 Mo at 2.87–2.99 Å
2) P2_1/c, 36.9 Å³ per formula unit, relative energy 178 meV/atom
   U: 10 Mo at 2.60–4.32 Å, 7 U at 2.73–4.60 Å
   Mo: 10 U at 2.60–4.32 Å, 6 Mo at 2.84–3.25 Å
3) P2_1/m, 36.2 Å³ per formula unit, relative energy 0 meV/atom
   U: 8 Mo at 2.69–3.41 Å, 12 U at 2.74–4.77 Å
   Mo: 8 U at 2.69–3.41 Å, 6 Mo at 2.77–3.16 Å


## Crystal structures of UMo5O16

1) C222, 289.1 Å³ per formula unit, relative energy 0 meV/atom
   U: 8 O at 2.05–2.46 Å
   Mo: 6 O at 1.69–2.41 Å
   O: 0 to 2 Mo at 1.69–2.41 Å, 0 to 2 U at 2.05–2.46 Å
2) P2, 289.2 Å³ per formula unit, relative energy 0 meV/atom
   U: 8 O at 2.05–2.46 Å
   Mo: 6 O at 1.69–2.41 Å
   O: 0 to 2 Mo at 1.69–2.41 Å, 0 to 2 U at 2.05–2.46 Å